## Relaxed crystal structures (computed, from a machine-learned potential, ±1.2 kcal/mol per atom)

### MgLuTl
Space group P-62m (No. 189), 9 atoms in the conventional cell
Cell: a = 7.382 Å, c = 4.521 Å
Lu ×3; neighbours 5 Tl at 3.15–3.17 Å, 6 Mg at 3.31–3.56 Å, 6 Lu at 3.80–4.52 Å
Mg ×3; neighbours 4 Tl at 2.85–2.89 Å, 2 Mg at 3.12 Å, 6 Lu at 3.31–3.56 Å
Tl ×2; neighbours 3 Mg at 2.85 Å, 6 Lu at 3.15 Å
Tl ×1; neighbours 6 Mg at 2.89 Å, 3 Lu at 3.17 Å
Volume 71.1 Å³ per formula unit, formation energy −29 kcal/mol

### Zn3Fe4Sb6O24
Space group P1 (No. 1), 37 atoms in the conventional cell
Cell: a = 6.877 Å, b = 8.095 Å, c = 9.994 Å, α = 103.74 °, β = 106.05 °, γ = 101.95 °
Zn ×1; neighbours 5 O at 1.93–2.21 Å
Zn ×1; neighbours 5 O at 1.98–2.09 Å
Zn ×1; neighbours 5 O at 1.93–2.12 Å
Fe ×1; neighbours 6 O at 1.88–2.11 Å
Fe ×1; neighbours 6 O at 1.88–2.15 Å
Fe ×1; neighbours 6 O at 1.90–2.15 Å
Fe ×1; neighbours 6 O at 1.91–2.12 Å
Sb ×1; neighbours 4 O at 1.85–1.89 Å
Sb ×1; neighbours 4 O at 1.84–1.90 Å
Sb ×1; neighbours 4 O at 1.83–1.89 Å
Sb ×1; neighbours 4 O at 1.85–1.88 Å
Sb ×1; neighbours 4 O at 1.83–1.89 Å
Sb ×1; neighbours 4 O at 1.86–1.88 Å
O ×1; neighbours 1 Sb at 1.83 Å, 1 Zn at 1.95 Å
O ×1; neighbours 1 Sb at 1.83 Å, 1 Zn at 1.93 Å
O ×1; neighbours 1 Sb at 1.88 Å, 2 Zn at 1.98–2.21 Å
O ×1; neighbours 1 Sb at 1.86 Å, 1 Zn at 1.93 Å
O ×1; neighbours 1 Sb at 1.89 Å, 1 Fe at 2.03 Å, 1 Zn at 2.19 Å
O ×1; neighbours 1 Sb at 1.90 Å, 1 Fe at 2.02 Å, 1 Zn at 2.14 Å
O ×1; neighbours 1 Sb at 1.89 Å, 2 Fe at 2.03–2.15 Å
O ×1; neighbours 1 Sb at 1.89 Å, 2 Fe at 2.03–2.11 Å
O ×1; neighbours 1 Sb at 1.87 Å, 1 Zn at 2.03 Å, 1 Fe at 2.12 Å
O ×1; neighbours 1 Sb at 1.88 Å, 1 Zn at 2.02 Å, 1 Fe at 2.11 Å
O ×1; neighbours 1 Sb at 1.87 Å, 1 Zn at 1.99 Å, 1 Fe at 2.02 Å
O ×1; neighbours 1 Sb at 1.87 Å, 1 Zn at 2.00 Å, 1 Fe at 2.02 Å
O ×1; neighbours 1 Sb at 1.88 Å, 1 Fe at 2.01 Å, 1 Zn at 2.04 Å
O ×1; neighbours 1 Sb at 1.88 Å, 2 Fe at 1.99–2.12 Å
O ×1; neighbours 1 Sb at 1.88 Å, 2 Fe at 1.99–2.15 Å
O ×1; neighbours 1 Sb at 1.86 Å, 1 Fe at 1.88 Å
O ×1; neighbours 1 Sb at 1.85 Å, 1 Fe at 1.88 Å
O ×1; neighbours 1 Sb at 1.84 Å, 1 Fe at 1.92 Å
O ×1; neighbours 1 Sb at 1.85 Å, 1 Fe at 1.93 Å
O ×1; neighbours 1 Sb at 1.88 Å, 1 Fe at 1.99 Å, 1 Zn at 2.09 Å
O ×1; neighbours 1 Sb at 1.88 Å, 1 Fe at 2.01 Å, 1 Zn at 2.12 Å
O ×1; neighbours 1 Sb at 1.85 Å, 1 Fe at 1.91 Å
O ×1; neighbours 1 Sb at 1.86 Å, 1 Fe at 1.90 Å
O ×1; neighbours 1 Sb at 1.88 Å, 1 Fe at 1.99 Å, 1 Zn at 2.05 Å
Volume 496.7 Å³ per formula unit, formation energy −1267 kcal/mol

---

## Relaxed crystal structures (±5 kJ/mol per atom)

### MgCd2
Space group C2/m (No. 12), 12 atoms in the conventional cell
Cell: a = 11.384 Å, b = 3.122 Å, c = 7.312 Å, β = 106.86 °
Mg ×4 at 0.4741 0.0000 0.6994; neighbours 9 Cd at 3.03–3.11 Å, 3 Mg at 3.12–3.14 Å
Cd ×4 at 0.1917 0.0000 0.6371; neighbours 5 Mg at 3.06–3.11 Å, 7 Cd at 3.06–3.12 Å
Cd ×4 at 0.3618 0.5000 0.9696; neighbours 4 Mg at 3.03–3.07 Å, 8 Cd at 3.05–3.13 Å
Volume 62.2 Å³ per formula unit, formation energy -16 kJ/mol

### K4Al3Si3ClO12
Space group P-43n (No. 218), 46 atoms in the conventional cell
Cell: a = 9.244 Å
K ×8 at 0.8127 0.8127 0.1873; neighbours 6 O at 2.73–2.88 Å, 1 Cl at 3.00 Å
Al ×6 at 0.7500 0.0000 0.5000; neighbours 4 O at 1.74 Å
Si ×6 at 0.2500 0.5000 0.0000; neighbours 4 O at 1.62 Å
Cl ×2 at 0.0000 0.0000 0.0000; neighbours 4 K at 3.00 Å
O ×24 at 0.1537 0.4781 0.1444; neighbours 1 Si at 1.62 Å, 1 Al at 1.74 Å, 2 K at 2.73–2.88 Å
Volume 395.0 Å³ per formula unit, formation energy -6851 kJ/mol

### Pr4Co
Space group I4_1/amd (No. 141), 20 atoms in the conventional cell, origin choice 2
Cell: a = 8.515 Å, c = 8.252 Å
Pr ×16 at 0.5000 0.5448 0.2116; neighbours 2 Co at 2.61–3.28 Å, 14 Pr at 3.49–5.02 Å
Co ×4 at 0.5000 0.7500 0.8750; neighbours 8 Pr at 2.61–3.28 Å
Volume 149.6 Å³ per formula unit, formation energy -26 kJ/mol